Relaxed crystal structures (calculated, machine-learned potential, ±0.7 kcal/mol per atom)

DyCrO5
Space group P2_1/c (No. 14), 56 atoms in the conventional cell
Cell: a = 7.980 Å, b = 11.576 Å, c = 11.466 Å, β = 132.47 °
Dy ×4; neighbours 7 O at 2.23–2.33 Å
Dy ×4; neighbours 8 O at 2.26–2.50 Å
Cr ×4; neighbours 4 O at 1.62–1.69 Å
Cr ×4; neighbours 4 O at 1.63–1.70 Å
O ×4; neighbours 1 Cr at 1.63 Å, 1 Dy at 2.31 Å
O ×4; neighbours 1 O at 1.53 Å, 2 Dy at 2.23–2.26 Å
O ×4; neighbours 1 Cr at 1.69 Å, 2 Dy at 2.33–2.36 Å
O ×4; neighbours 1 Cr at 1.63 Å, 1 Dy at 2.33 Å
O ×4; neighbours 1 Cr at 1.64 Å, 1 Dy at 2.29 Å
O ×4; neighbours 1 Cr at 1.62 Å, 1 Dy at 2.26 Å
O ×4; neighbours 1 Cr at 1.64 Å, 1 Dy at 2.36 Å
O ×4; neighbours 1 Cr at 1.64 Å, 1 Dy at 2.27 Å
O ×4; neighbours 1 O at 1.53 Å, 3 Dy at 2.28–2.50 Å
O ×4; neighbours 1 Cr at 1.70 Å, 2 Dy at 2.30–2.45 Å
Volume 97.6 Å³ per formula unit, formation energy -376 kcal/mol

DyCr2O2
Space group P1 (No. 1), 20 atoms in the conventional cell
Cell: a = 6.212 Å, b = 6.426 Å, c = 7.575 Å, α = 67.67 °, β = 83.55 °, γ = 70.74 °
Dy ×1; neighbours 6 O at 2.23–2.40 Å
Dy ×1; neighbours 5 O at 2.15–2.58 Å
Dy ×1; neighbours 6 O at 2.33–2.49 Å
Dy ×1; neighbours 5 O at 2.29–2.43 Å
Cr ×1; neighbours 2 Cr at 1.95–2.39 Å, 2 O at 2.07–2.09 Å
Cr ×1; neighbours 3 O at 1.99–2.05 Å, 1 Cr at 2.55 Å
Cr ×1; neighbours 3 O at 2.04–2.40 Å, 3 Cr at 2.52–2.61 Å
Cr ×1; neighbours 2 O at 2.00–2.03 Å, 2 Cr at 2.42–2.61 Å
Cr ×1; neighbours 3 O at 2.02–2.17 Å, 1 Cr at 2.27 Å
Cr ×1; neighbours 1 O at 2.00 Å, 1 Cr at 2.27 Å
Cr ×1; neighbours 2 O at 1.94–2.04 Å, 3 Cr at 2.39–2.52 Å
Cr ×1; neighbours 1 Cr at 1.95 Å, 2 O at 2.00–2.10 Å
O ×1; neighbours 1 Cr at 2.09 Å, 4 Dy at 2.23–2.58 Å
O ×1; neighbours 2 Cr at 1.99–2.05 Å, 3 Dy at 2.26–2.47 Å
O ×1; neighbours 2 Cr at 1.94–2.04 Å, 2 Dy at 2.15–2.30 Å
O ×1; neighbours 4 Cr at 2.00–2.40 Å, 2 Dy at 2.37–2.40 Å
O ×1; neighbours 2 Cr at 2.02–2.07 Å, 3 Dy at 2.36–2.42 Å
O ×1; neighbours 2 Cr at 2.00–2.03 Å, 3 Dy at 2.32–2.35 Å
O ×1; neighbours 3 Cr at 2.03–2.17 Å, 2 Dy at 2.36–2.43 Å
O ×1; neighbours 2 Cr at 2.00–2.10 Å, 3 Dy at 2.31–2.49 Å
Volume 66.0 Å³ per formula unit, formation energy -200 kcal/mol

DyCrO2
Space group I4_1/amd (No. 141), 32 atoms in the conventional cell
Cell: a = 6.028 Å, c = 11.486 Å
Dy ×8; neighbours 6 O at 2.32–2.34 Å
Cr ×8; neighbours 4 O at 2.08 Å
O ×16; neighbours 2 Cr at 2.08 Å, 3 Dy at 2.32–2.34 Å
Volume 52.2 Å³ per formula unit, formation energy -221 kcal/mol

DyCr2O2
Space group P1 (No. 1), 20 atoms in the conventional cell
Cell: a = 6.221 Å, b = 7.078 Å, c = 7.467 Å, α = 106.37 °, β = 103.48 °, γ = 108.29 °
Dy ×1; neighbours 3 O at 2.15–2.30 Å
Dy ×1; neighbours 6 O at 2.19–2.35 Å
Dy ×1; neighbours 5 O at 2.24–2.36 Å
Dy ×1; neighbours 6 O at 2.22–2.44 Å
Cr ×1; neighbours 2 O at 1.95–2.19 Å, 3 Cr at 2.21–2.59 Å
Cr ×1; neighbours 4 O at 1.99–2.29 Å, 1 Cr at 2.40 Å
Cr ×1; neighbours 1 O at 1.92 Å, 3 Cr at 1.94–2.48 Å
Cr ×1; neighbours 1 Cr at 1.94 Å, 2 O at 2.03–2.09 Å
Cr ×1; neighbours 1 O at 2.01 Å, 2 Cr at 2.21–2.42 Å
Cr ×1; neighbours 2 O at 2.05–2.12 Å, 1 Cr at 2.14 Å
Cr ×1; neighbours 1 O at 1.89 Å, 3 Cr at 2.14–2.48 Å
Cr ×1; neighbours 2 O at 1.93–2.00 Å, 2 Cr at 2.40–2.59 Å
O ×1; neighbours 1 Cr at 1.95 Å, 3 Dy at 2.19–2.29 Å
O ×1; neighbours 1 Cr at 2.01 Å, 3 Dy at 2.15–2.36 Å
O ×1; neighbours 1 Cr at 1.92 Å, 3 Dy at 2.23–2.34 Å
O ×1; neighbours 3 Cr at 1.93–2.19 Å, 2 Dy at 2.26–2.30 Å
O ×1; neighbours 1 Cr at 1.89 Å, 3 Dy at 2.22–2.42 Å
O ×1; neighbours 3 Cr at 2.03–2.29 Å, 2 Dy at 2.25 Å
O ×1; neighbours 2 Cr at 1.99–2.01 Å, 2 Dy at 2.22–2.35 Å
O ×1; neighbours 3 Cr at 2.00–2.26 Å, 2 Dy at 2.29–2.44 Å
Volume 70.1 Å³ per formula unit, formation energy -203 kcal/mol

* * *

Relaxed crystal structures (±3 kJ/mol per atom)

SrDyCr4O12
Space group P1 (No. 1), 18 atoms in the conventional cell
Cell: a = 5.945 Å, b = 6.014 Å, c = 6.684 Å, α = 89.90 °, β = 89.65 °, γ = 71.42 °
Sr ×1 at 0.9439 0.9965 0.4621
Dy ×1 at 0.4891 0.4414 0.9483
Cr ×1 at 0.9653 0.4809 0.2493
Cr ×1 at 0.9796 0.4633 0.7567
Cr ×1 at 0.4332 0.9574 0.7662
Cr ×1 at 0.4634 0.9360 0.2587
O ×1 at 0.7565 0.3467 0.2210
O ×1 at 0.3374 0.7344 0.2298
O ×1 at 0.2221 0.8432 0.7701
O ×1 at 0.8402 0.2569 0.7627
O ×1 at 0.2174 0.1903 0.3065
O ×1 at 0.7644 0.8001 0.2002
O ×1 at 0.6771 0.6918 0.8311
O ×1 at 0.3118 0.2746 0.7033
O ×1 at 0.0988 0.5018 0.0051
O ×1 at 0.9778 0.5798 0.5052
O ×1 at 0.4664 0.0821 0.0099
O ×1 at 0.5583 0.9255 0.5136
Volume 226.5 Å³ per formula unit, formation energy -3776 kJ/mol

Sr2DyCrO6
Space group Fm-3m (No. 225), 40 atoms in the conventional cell
Cell: a = 8.061 Å
Sr ×8 at 0.7500 0.2500 0.7500
Dy ×4 at 0.0000 0.5000 0.0000
Cr ×4 at 0.0000 0.0000 0.0000
O ×24 at 0.2307 0.0000 0.0000
Volume 131.0 Å³ per formula unit, formation energy -2788 kJ/mol
Same arrangement of atoms: Eu2HfWO6, RbK2AuCl6, Rb2AgScCl6, Sr2TbZrO6

DyCrTeO6
Space group P-31c (No. 163), 18 atoms in the conventional cell
Cell: a = 5.103 Å, c = 9.706 Å
Dy ×2 at 0.0000 0.0000 0.5000
Cr ×2 at 0.3333 0.6667 0.2500
Te ×2 at 0.3333 0.6667 0.7500
O ×12 at 0.6428 0.6332 0.3595
Volume 109.4 Å³ per formula unit, formation energy -2073 kJ/mol
Same arrangement of atoms: PrCrTeO6, LiCdCrF6, TmCrTeO6, YCrTeO6

DyCrTeO6
Space group P-31c (No. 163), 18 atoms in the conventional cell
Cell: a = 5.342 Å, c = 8.380 Å
Dy ×2 at 0.3333 0.6667 0.7500
Cr ×2 at 0.0000 0.0000 0.5000
Te ×2 at 0.6667 0.3333 0.7500
O ×12 at 0.6926 0.0466 0.6224
Volume 103.5 Å³ per formula unit, formation energy -1821 kJ/mol
Same arrangement of atoms: NdCrTeO6, PrCrTeO6

Dy3CrS6
Space group Pnnm (No. 58), 40 atoms in the conventional cell
Cell: a = 13.201 Å, b = 15.829 Å, c = 3.746 Å
Dy ×4 at 0.0498 0.2804 0.0000
Dy ×4 at 0.2581 0.0988 0.0000
Dy ×4 at 0.8196 0.1475 0.0000
Cr ×2 at 0.5000 0.5000 0.0000
Cr ×2 at 0.5000 0.0000 0.0000
S ×4 at 0.6216 0.1071 0.0000
S ×4 at 0.6886 0.2894 0.0000
S ×4 at 0.6809 0.5198 0.0000
S ×4 at 0.0224 0.0984 0.0000
S ×4 at 0.6030 0.7538 0.0000
S ×4 at 0.9176 0.4245 0.0000
Volume 195.7 Å³ per formula unit, formation energy -1971 kJ/mol

DyCr3S6
Space group Pna2_1 (No. 33), 160 atoms in the conventional cell
Cell: a = 21.545 Å, b = 10.574 Å, c = 12.606 Å
Dy ×4 at 0.4937 0.5830 0.1640
Dy ×4 at 0.7436 0.5836 0.0003
Dy ×4 at 0.9942 0.5833 0.1615
Dy ×4 at 0.5074 0.7498 0.6620
Cr ×4 at 0.4182 0.5836 0.4280
Cr ×4 at 0.6545 0.5833 0.2248
Cr ×4 at 0.3964 0.5816 0.9462
Cr ×4 at 0.9164 0.5835 0.4277
Cr ×4 at 0.1568 0.5806 0.2134
Cr ×4 at 0.9008 0.5832 0.9418
Cr ×4 at 0.1699 0.5813 0.7393
Cr ×4 at 0.5821 0.7504 0.9284
Cr ×4 at 0.3433 0.7525 0.7131
Cr ×4 at 0.6036 0.7486 0.4463
Cr ×4 at 0.3301 0.7517 0.2394
Cr ×4 at 0.1695 0.9167 0.7364
S ×4 at 0.3650 0.5839 0.1239
S ×4 at 0.3155 0.5827 0.3647
S ×4 at 0.2747 0.5801 0.6723
S ×4 at 0.6074 0.5832 0.0458
S ×4 at 0.5262 0.5823 0.4939
S ×4 at 0.4205 0.5843 0.7595
S ×4 at 0.6725 0.5834 0.4067
S ×4 at 0.8583 0.5835 0.1184
S ×4 at 0.5645 0.5835 0.8011
S ×4 at 0.7743 0.5834 0.6699
S ×4 at 0.1032 0.5832 0.0467
S ×4 at 0.0255 0.5830 0.4942
S ×4 at 0.1709 0.5799 0.4013
S ×4 at 0.0648 0.5823 0.8001
S ×4 at 0.6847 0.7495 0.8645
S ×4 at 0.3975 0.7496 0.5467
S ×4 at 0.3292 0.7533 0.9013
S ×4 at 0.6359 0.7507 0.6234
S ×4 at 0.7252 0.7470 0.1724
S ×4 at 0.4350 0.7509 0.2999
S ×4 at 0.5793 0.7510 0.2595
S ×4 at 0.4750 0.7492 0.9952
S ×4 at 0.4204 0.9165 0.7560
S ×4 at 0.3146 0.9165 0.3633
Volume 179.5 Å³ per formula unit, formation energy -1232 kJ/mol